## Crystal structures (calculated, machine-learned potential, ±0.03 eV/atom)

LiCo3P3O13
Space group P2_1/m (No. 11), 40 atoms in the conventional cell
Cell: a = 7.075 Å, b = 6.014 Å, c = 10.403 Å, β = 101.08 °
Li ×2; neighbours 5 O at 1.92–2.24 Å
Co ×2; neighbours 6 O at 1.78–1.94 Å
Co ×2; neighbours 5 O at 1.83–2.05 Å
Co ×2; neighbours 6 O at 1.88–1.95 Å
P ×2; neighbours 4 O at 1.51–1.53 Å
P ×2; neighbours 4 O at 1.49–1.59 Å
P ×2; neighbours 4 O at 1.52–1.55 Å
O ×2; neighbours 1 P at 1.54 Å, 2 Co at 1.94–2.05 Å
O ×4; neighbours 1 P at 1.53 Å, 1 Co at 1.83 Å
O ×2; neighbours 1 P at 1.49 Å, 1 Co at 2.02 Å
O ×4; neighbours 1 P at 1.52 Å, 1 Co at 1.88 Å, 1 Li at 2.17 Å
O ×2; neighbours 1 P at 1.52 Å, 1 Co at 1.82 Å
O ×2; neighbours 3 Co at 1.78–1.95 Å
O ×2; neighbours 1 P at 1.51 Å, 1 Co at 1.91 Å
O ×4; neighbours 1 P at 1.53 Å, 1 Co at 1.85 Å, 1 Li at 2.24 Å
O ×2; neighbours 1 P at 1.55 Å, 1 Co at 1.90 Å, 1 Li at 1.92 Å
O ×2; neighbours 1 P at 1.59 Å, 2 Co at 1.91 Å
Volume 217.2 Å³ per formula unit, formation energy -1.908 eV/atom

Li5Co2P3O12
Space group P2_1 (No. 4), 88 atoms in the conventional cell
Cell: a = 8.493 Å, b = 8.681 Å, c = 12.163 Å, β = 90.73 °
Li ×2; neighbours 4 O at 1.93–2.07 Å
Li ×2; neighbours 4 O at 1.91–2.03 Å
Li ×2; neighbours 4 O at 1.93–2.09 Å
Li ×2; neighbours 4 O at 1.93–2.17 Å
Li ×2; neighbours 4 O at 1.87–2.03 Å
Li ×2; neighbours 4 O at 1.89–2.23 Å
Li ×2; neighbours 4 O at 1.95–1.98 Å
Li ×2; neighbours 5 O at 1.98–2.39 Å
Li ×2; neighbours 4 O at 1.80–2.33 Å
Li ×2; neighbours 4 O at 1.80–2.09 Å
Co ×2; neighbours 6 O at 2.01–2.30 Å
Co ×2; neighbours 6 O at 2.02–2.18 Å
Co ×2; neighbours 6 O at 2.02–2.20 Å
Co ×2; neighbours 6 O at 2.03–2.36 Å
P ×2; neighbours 4 O at 1.51–1.55 Å
P ×2; neighbours 4 O at 1.51–1.55 Å
P ×2; neighbours 4 O at 1.53–1.55 Å
P ×2; neighbours 4 O at 1.51–1.56 Å
P ×2; neighbours 4 O at 1.52–1.55 Å
P ×2; neighbours 4 O at 1.52–1.55 Å
O ×2; neighbours 1 P at 1.51 Å, 1 Li at 1.98 Å, 1 Co at 2.05 Å
O ×2; neighbours 1 P at 1.55 Å, 2 Li at 2.04 Å, 1 Co at 2.11 Å
O ×2; neighbours 1 P at 1.54 Å, 2 Li at 1.93–2.01 Å, 1 Co at 2.17 Å
O ×2; neighbours 1 P at 1.55 Å, 2 Li at 1.97–2.03 Å, 1 Co at 2.18 Å
O ×2; neighbours 1 P at 1.54 Å, 1 Li at 1.89 Å, 1 Co at 2.01 Å
O ×2; neighbours 1 P at 1.54 Å, 2 Li at 1.99–2.03 Å, 1 Co at 2.12 Å
O ×2; neighbours 1 P at 1.51 Å, 1 Co at 2.02 Å, 1 Li at 2.17 Å
O ×2; neighbours 1 P at 1.54 Å, 2 Li at 1.98–2.03 Å, 1 Co at 2.08 Å
O ×2; neighbours 1 P at 1.53 Å, 2 Li at 1.87–2.39 Å, 1 Co at 2.12 Å
O ×2; neighbours 1 P at 1.55 Å, 2 Li at 1.94–1.97 Å, 1 Co at 2.16 Å
O ×2; neighbours 1 P at 1.53 Å, 1 Co at 2.03 Å, 1 Li at 2.07 Å
O ×2; neighbours 1 P at 1.55 Å, 2 Li at 1.97–2.09 Å, 1 Co at 2.30 Å
O ×2; neighbours 1 P at 1.51 Å, 1 Li at 1.99 Å, 1 Co at 2.02 Å
O ×2; neighbours 1 P at 1.55 Å, 2 Li at 1.95–2.00 Å, 1 Co at 2.18 Å
O ×2; neighbours 1 P at 1.55 Å, 2 Li at 1.80–2.03 Å, 1 Co at 2.12 Å
O ×2; neighbours 1 P at 1.55 Å, 2 Li at 2.01–2.04 Å, 1 Co at 2.08 Å
O ×2; neighbours 1 P at 1.54 Å, 2 Li at 1.93–2.33 Å, 1 Co at 2.03 Å
O ×2; neighbours 1 P at 1.54 Å, 2 Li at 1.95–2.06 Å, 1 Co at 2.03 Å
O ×2; neighbours 1 P at 1.54 Å, 2 Li at 1.91–2.09 Å, 1 Co at 2.20 Å
O ×2; neighbours 1 P at 1.52 Å, 1 Li at 1.93 Å, 1 Co at 2.06 Å
O ×2; neighbours 1 P at 1.52 Å, 1 Li at 1.80 Å, 1 Co at 2.09 Å
O ×2; neighbours 1 P at 1.56 Å, 2 Li at 1.86–2.06 Å, 1 Co at 2.09 Å
O ×2; neighbours 1 P at 1.54 Å, 2 Li at 2.01–2.23 Å, 1 Co at 2.10 Å
O ×2; neighbours 1 P at 1.53 Å, 2 Li at 1.98 Å, 1 Co at 2.36 Å
Volume 224.2 Å³ per formula unit, formation energy -2.406 eV/atom

LiCoP2O7
Space group P2_1/c (No. 14), 44 atoms in the conventional cell
Cell: a = 6.537 Å, b = 7.709 Å, c = 9.051 Å, β = 107.90 °
Li ×4; neighbours 5 O at 2.00–2.36 Å
Co ×4; neighbours 6 O at 1.84–1.96 Å
P ×4; neighbours 4 O at 1.50–1.61 Å
P ×4; neighbours 4 O at 1.50–1.61 Å
O ×4; neighbours 1 P at 1.52 Å, 1 Co at 1.90 Å, 1 Li at 2.36 Å
O ×4; neighbours 1 P at 1.53 Å, 1 Co at 1.96 Å, 2 Li at 2.20–2.26 Å
O ×4; neighbours 1 P at 1.53 Å, 1 Co at 1.94 Å, 1 Li at 2.15 Å
O ×4; neighbours 2 P at 1.61 Å
O ×4; neighbours 1 P at 1.52 Å, 1 Co at 1.88 Å, 1 Li at 2.00 Å
O ×4; neighbours 1 P at 1.50 Å, 1 Co at 1.87 Å
O ×4; neighbours 1 P at 1.50 Å, 1 Co at 1.84 Å
Volume 108.5 Å³ per formula unit, formation energy -2.225 eV/atom

LiCoPO4
Space group Cc (No. 9), 224 atoms in the conventional cell
Cell: a = 17.234 Å, b = 9.751 Å, c = 16.151 Å, β = 99.03 °
Li ×4; neighbours 4 O at 1.90–1.98 Å
Li ×4; neighbours 4 O at 1.95–1.99 Å
Li ×4; neighbours 4 O at 1.93–1.97 Å
Li ×4; neighbours 4 O at 1.91–1.98 Å
Li ×4; neighbours 4 O at 1.91–1.98 Å
Li ×4; neighbours 4 O at 1.94–1.98 Å
Li ×4; neighbours 4 O at 1.92–2.02 Å
Li ×4; neighbours 4 O at 1.91–1.96 Å
Co ×4; neighbours 4 O at 1.94–1.97 Å
Co ×4; neighbours 4 O at 1.95–1.98 Å
Co ×4; neighbours 4 O at 1.97–1.98 Å
Co ×4; neighbours 4 O at 1.97 Å
Co ×4; neighbours 4 O at 1.95–1.97 Å
Co ×4; neighbours 4 O at 1.95–1.98 Å
Co ×4; neighbours 4 O at 1.96–1.98 Å
Co ×4; neighbours 4 O at 1.98 Å
P ×4; neighbours 4 O at 1.53 Å
P ×4; neighbours 4 O at 1.53 Å
P ×4; neighbours 4 O at 1.53 Å
P ×4; neighbours 4 O at 1.53 Å
P ×4; neighbours 4 O at 1.53 Å
P ×4; neighbours 4 O at 1.53 Å
P ×4; neighbours 4 O at 1.53 Å
P ×4; neighbours 4 O at 1.53 Å
O ×4; neighbours 1 P at 1.54 Å, 1 Li at 1.91 Å, 1 Co at 1.97 Å
O ×4; neighbours 1 P at 1.54 Å, 1 Li at 1.96 Å, 1 Co at 1.96 Å
O ×4; neighbours 1 P at 1.53 Å, 1 Co at 1.95 Å, 1 Li at 1.99 Å
O ×4; neighbours 1 P at 1.54 Å, 1 Li at 1.93 Å, 1 Co at 1.95 Å
O ×4; neighbours 1 P at 1.54 Å, 1 Li at 1.96 Å, 1 Co at 1.98 Å
O ×4; neighbours 1 P at 1.54 Å, 1 Co at 1.94 Å, 1 Li at 1.95 Å
O ×4; neighbours 1 P at 1.53 Å, 1 Co at 1.97 Å, 1 Li at 1.97 Å
O ×4; neighbours 1 P at 1.53 Å, 1 Li at 1.96 Å, 1 Co at 1.97 Å
O ×4; neighbours 1 P at 1.54 Å, 1 Li at 1.95 Å, 1 Co at 1.97 Å
O ×4; neighbours 1 P at 1.54 Å, 1 Li at 1.93 Å, 1 Co at 1.97 Å
O ×4; neighbours 1 P at 1.53 Å, 1 Co at 1.97 Å, 1 Li at 1.97 Å
O ×4; neighbours 1 P at 1.53 Å, 1 Co at 1.98 Å, 1 Li at 1.98 Å
O ×4; neighbours 1 P at 1.54 Å, 1 Li at 1.91 Å, 1 Co at 1.98 Å
O ×4; neighbours 1 P at 1.54 Å, 1 Li at 1.95 Å, 1 Co at 1.97 Å
O ×4; neighbours 1 P at 1.54 Å, 1 Co at 1.97 Å, 1 Li at 1.99 Å
O ×4; neighbours 1 P at 1.54 Å, 1 Li at 1.91 Å, 1 Co at 1.97 Å
O ×4; neighbours 1 P at 1.54 Å, 1 Co at 1.96 Å, 1 Li at 1.97 Å
O ×4; neighbours 1 P at 1.53 Å, 1 Li at 1.98 Å, 1 Co at 1.98 Å
O ×4; neighbours 1 P at 1.53 Å, 1 Co at 1.96 Å, 1 Li at 1.97 Å
O ×4; neighbours 1 P at 1.54 Å, 1 Li at 1.93 Å, 1 Co at 1.95 Å
O ×4; neighbours 1 P at 1.54 Å, 1 Co at 1.97 Å, 1 Li at 1.98 Å
O ×4; neighbours 1 P at 1.54 Å, 1 Co at 1.95 Å, 1 Li at 1.95 Å
O ×4; neighbours 1 P at 1.53 Å, 1 Co at 1.97 Å, 1 Li at 2.02 Å
O ×4; neighbours 1 P at 1.53 Å, 1 Li at 1.96 Å, 1 Co at 1.98 Å
O ×4; neighbours 1 P at 1.54 Å, 1 Li at 1.94 Å, 1 Co at 1.98 Å
O ×4; neighbours 1 P at 1.54 Å, 1 Li at 1.92 Å, 1 Co at 1.96 Å
O ×4; neighbours 1 P at 1.53 Å, 1 Li at 1.95 Å, 1 Co at 1.97 Å
O ×4; neighbours 1 P at 1.53 Å, 1 Li at 1.98 Å, 1 Co at 1.98 Å
O ×4; neighbours 1 P at 1.54 Å, 1 Li at 1.90 Å, 1 Co at 1.98 Å
O ×4; neighbours 1 P at 1.54 Å, 1 Co at 1.96 Å, 1 Li at 1.98 Å
O ×4; neighbours 1 P at 1.54 Å, 1 Li at 1.97 Å, 1 Co at 1.98 Å
O ×4; neighbours 1 P at 1.53 Å, 1 Li at 1.95 Å, 1 Co at 1.97 Å
Volume 83.8 Å³ per formula unit, formation energy -2.309 eV/atom